# Crystal structures of SnNF3 (calculated, ±7 meV/atom)

1) P1, 86.5 Å³ per formula unit, energy above the lowest 0 meV/atom; a = 5.048 Å, b = 5.451 Å, c = 6.792 Å, α = 111.9 °, β = 92.8 °, γ = 91.5 °
   Sn: 5 to 6 F at 1.89–2.74 Å
   N: 1 N at 1.10 Å
   F: 1 to 2 Sn at 1.89–2.74 Å
2) P1, 106.2 Å³ per formula unit, energy above the lowest 1038 meV/atom; a = 5.882 Å, b = 5.888 Å, c = 7.777 Å, α = 67.8 °, β = 67.9 °, γ = 61.3 °
   Sn: 6 F at 1.95–2.55 Å
   F: 2 Sn at 1.95–2.55 Å
3) C2/m, 63.0 Å³ per formula unit, energy above the lowest 796 meV/atom; a = 12.235 Å, b = 3.381 Å, c = 7.792 Å, β = 128.6 °
   Sn: 4 F at 1.98–2.25 Å, 3 N at 2.14–2.21 Å
   N: 1 F at 1.40 Å, 3 Sn at 2.14–2.21 Å
   F: 0 to 2 Sn at 1.98–2.25 Å, 0 to 1 N at 1.40 Å
4) P-1, 77.8 Å³ per formula unit, energy above the lowest 108 meV/atom; a = 4.660 Å, b = 5.118 Å, c = 7.364 Å, α = 71.5 °, β = 76.8 °, γ = 70.6 °
   Sn: 5 F at 1.89–2.15 Å, 1 Sn at 2.77 Å
   N: 1 N at 1.10 Å
   F: 1 to 2 Sn at 1.89–2.15 Å

* * *

# Crystal structures of SnO (±1.3 kJ/mol)

A) P1, 39.5 Å³ per formula unit, energy above the lowest 38.3 kJ/mol; a = 10.769 Å, b = 11.962 Å, c = 12.405 Å, α = 93.2 °, β = 92.2 °, γ = 97.9 °
   Sn: 1 to 5 O at 1.96–2.85 Å
   O: 2 to 4 Sn at 1.96–2.85 Å

B) P1, 41.2 Å³ per formula unit, energy above the lowest 36.8 kJ/mol; a = 10.976 Å, b = 12.258 Å, c = 12.402 Å, α = 89.0 °, β = 87.8 °, γ = 81.2 °
   Sn: 2 to 6 O at 1.97–2.82 Å
   O: 2 to 4 Sn at 1.97–2.82 Å

C) P4/nmm, 34.2 Å³ per formula unit, energy above the lowest 0.0 kJ/mol; a = 3.785 Å, c = 4.774 Å
   Sn: 4 O at 2.21 Å
   O: 4 Sn at 2.21 Å

* * *

# Crystal structures of SnP2O6 (±1.4 kcal/mol)

A) P2_1, 132.0 Å³ per formula unit, relative energy 2.6 kcal/mol; a = 7.379 Å, b = 9.364 Å, c = 7.786 Å, β = 101.1 °
   Sn: 4 O at 2.10–2.39 Å
   P: 4 O at 1.47–1.61 Å
   O: 1 to 2 P at 1.47–1.61 Å, 0 to 1 Sn at 2.10–2.39 Å
B) P1, 139.1 Å³ per formula unit, relative energy 7.9 kcal/mol; a = 7.477 Å, b = 7.763 Å, c = 10.982 Å, α = 104.9 °, β = 99.6 °, γ = 109.8 °
   Sn: 4 to 6 O at 2.09–2.91 Å
   P: 4 O at 1.46–1.61 Å
   O: 1 to 2 P at 1.46–1.61 Å, 0 to 2 Sn at 2.09–2.91 Å
C) P-1, 128.2 Å³ per formula unit, relative energy 0.0 kcal/mol; a = 5.426 Å, b = 7.001 Å, c = 13.894 Å, α = 89.8 °, β = 87.8 °, γ = 76.5 °
   Sn: 4 to 5 O at 2.15–2.82 Å
   P: 4 O at 1.47–1.60 Å
   O: 1 to 2 P at 1.47–1.60 Å, 0 to 2 Sn at 2.15–2.82 Å
D) P2_1/c, 125.9 Å³ per formula unit, relative energy 1.4 kcal/mol; a = 7.796 Å, b = 7.512 Å, c = 17.204 Å, β = 91.8 °
   Sn: 5 O at 2.14–2.89 Å
   P: 4 O at 1.47–1.60 Å
   O: 1 to 2 P at 1.47–1.60 Å, 0 to 2 Sn at 2.14–2.89 Å

* * *

# Crystal structures of SnP2O7 (±7 meV/atom)

a) P2_1/c, 133.5 Å³ per formula unit, relative energy 3 meV/atom
   Sn: 6 O at 2.00–2.03 Å
   P: 4 O at 1.50–1.58 Å
   O: 1 to 2 P at 1.50–1.58 Å, 0 to 1 Sn at 2.00–2.03 Å

b) P2_1/c, 132.8 Å³ per formula unit, relative energy 5 meV/atom
   Sn: 6 O at 2.00–2.02 Å
   P: 4 O at 1.50–1.59 Å
   O: 1 to 2 P at 1.50–1.59 Å, 0 to 1 Sn at 2.00–2.02 Å

c) Pa-3, 139.1 Å³ per formula unit, relative energy 50 meV/atom
   Sn: 6 O at 1.99 Å
   P: 4 O at 1.50–1.57 Å
   O: 1 to 2 P at 1.50–1.57 Å, 0 to 1 Sn at 1.99 Å

d) P-1, 128.7 Å³ per formula unit, relative energy 106 meV/atom
   Sn: 6 O at 1.98–2.17 Å
   P: 4 O at 1.45–1.62 Å
   O: 1 to 2 P at 1.45–1.62 Å, 0 to 2 Sn at 1.98–2.17 Å

e) P2_1/c, 136.1 Å³ per formula unit, relative energy 101 meV/atom
   Sn: 6 O at 2.02–2.05 Å
   P: 4 O at 1.49–1.60 Å
   O: 1 to 2 P at 1.49–1.60 Å, 0 to 1 Sn at 2.02–2.05 Å

f) P-1, 132.1 Å³ per formula unit, relative energy 0 meV/atom
   Sn: 6 O at 2.00–2.02 Å
   P: 4 O at 1.50–1.58 Å
   O: 1 to 2 P at 1.50–1.58 Å, 0 to 1 Sn at 2.00–2.02 Å